## Crystal structures of Mg2B2O5 (computed, ±6 kJ/mol)

1) P-1, 84.4 Å³ per formula unit, relative energy 0.3 kJ/mol; a = 3.099 Å, b = 6.138 Å, c = 9.169 Å, α = 104.4 °, β = 90.2 °, γ = 92.1 °
   Mg: 6 O at 1.97–2.21 Å
   B: 3 O at 1.34–1.42 Å
   O: 1 to 2 B at 1.34–1.42 Å, 1 to 3 Mg at 1.97–2.21 Å

2) P2_1/c, 84.4 Å³ per formula unit, relative energy 0.0 kJ/mol; a = 9.159 Å, b = 3.099 Å, c = 12.275 Å, β = 104.3 °
   Mg: 6 O at 1.97–2.24 Å
   B: 3 O at 1.34–1.42 Å
   O: 1 to 2 B at 1.34–1.42 Å, 1 to 3 Mg at 1.97–2.24 Å

3) P2_1/c, 84.7 Å³ per formula unit, relative energy 2.1 kJ/mol; a = 9.167 Å, b = 3.096 Å, c = 12.345 Å, β = 104.9 °
   Mg: 6 O at 1.99–2.20 Å
   B: 3 O at 1.34–1.42 Å
   O: 1 to 2 B at 1.34–1.42 Å, 1 to 3 Mg at 1.99–2.20 Å